Mixtures of solids and their lowest-energy products at 0 K (computed, machine-learned potential)

MgI2 + Sr → Mg + SrI2
Formation energies (kJ/mol): MgI2 −367.5; Sr 0.0; Mg 0.0; SrI2 −567.8.
ΔE = 1×(0.0) + 1×(−567.8) − 1×(−367.5) − 1×(0.0) ≈ −200 ± 8 kJ/mol

WSe2 + PdSe2: no products of lower energy found

EuF3 + VF5: no products of lower energy found

RuBr3 + AuBr3: no products of lower energy found

AcCl3 + Tl: no products of lower energy found

CsCl + Al: no products of lower energy found

Solid-state reactions, energies at 0 K

2 MgI2 + ZrBr4 = 2 MgBr2 + ZrI4   -0.94 ± 0.08 eV
3 Ag2O + 2 GdCl3 = 6 AgCl + Gd2O3   -4.85 ± 0.3 eV
3 SrI2 + 2 NdF3 = 3 SrF2 + 2 NdI3   2.26 ± 0.12 eV
3 Rb2S + 2 LaCl3 = 6 RbCl + La2S3   -6.36 ± 0.4 eV

MgIO12 polymorphs (±7 meV/atom)

A) Pc, 279.7 Å³ per formula unit, relative energy 210 meV/atom; a = 7.538 Å, b = 10.189 Å, c = 8.195 Å, β = 117.3 °
   Mg: 5 O at 1.92–2.34 Å
   I: 6 O at 1.79–2.19 Å
   O: 0 to 1 I at 1.79–2.19 Å, 0 to 1 Mg at 1.92–2.34 Å, 0 to 2 O at 1.21–1.30 Å
B) P1, 243.1 Å³ per formula unit, relative energy 0 meV/atom; a = 5.708 Å, b = 8.038 Å, c = 10.812 Å, α = 100.9 °, β = 90.4 °, γ = 93.3 °
   Mg: 5 O at 1.91–2.51 Å
   I: 5 O at 1.75–2.20 Å
   O: 0 to 1 O at 1.20–1.31 Å, 0 to 1 I at 1.75–2.20 Å, 0 to 1 Mg at 1.91–2.51 Å
C) P1, 238.7 Å³ per formula unit, relative energy 388 meV/atom; a = 7.003 Å, b = 7.829 Å, c = 8.803 Å, α = 89.5 °, β = 90.0 °, γ = 81.6 °
   Mg: 7 O at 1.92–2.51 Å
   I: 6 O at 1.80–1.95 Å
   O: 0 to 1 I at 1.80–1.95 Å, 0 to 1 Mg at 1.92–2.51 Å, 0 to 2 O at 1.26–1.27 Å

Mixtures of solids and their lowest-energy products at 0 K

MgI2 + NbI5: no products of lower energy found

CdCl2 + CaCl2: no products of lower energy found

NdF3 + Sn: no products of lower energy found

ScF3 + La -> Sc + LaF3
Formation energies (eV): ScF3 -17.1288; La 0.0000; Sc 0.0000; LaF3 -17.8743.
ΔE = 1×(0.0000) + 1×(-17.8743) − 1×(-17.1288) − 1×(0.0000) ≈ -0.75 ± 0.1 eV

MgI2 + TmI3: no products of lower energy found
BF3 + IrF3: no products of lower energy found
ZnTe + Sm2Te3: no products of lower energy found
6 TiSe2 + 8 Sc = Sc2Se3 + 6 ScSe + 3 Ti2Se   -17.81 ± 1 eV

MgI2 + Zr: no products of lower energy found
Cs2Se + Al2Se3: no products of lower energy found
EuI2 + CeI3: no products of lower energy found
6 CeS2 + 2 Ir = 3 Ce2S3 + Ir2S3   -109 ± 70 kJ/mol
MnBr2 + Sr = Mn + SrBr2   -327 ± 8 kJ/mol
TiBr4 + SbBr3: no products of lower energy found
2 Sb2O3 + 3 Mo = 4 Sb + 3 MoO2   -334 ± 20 kJ/mol
CsBr + Tl: no products of lower energy found

Median bond lengths in relaxed crystals

| bond | neighbours | average length, median (Å) | average length, middle 80% (Å) | crystals | example |
| --- | --- | --- | --- | --- | --- |
| Mg(II)–I | 6 | 2.90 | 2.89–2.96 | 5 | MgLa2I8 |

Solid-state reactions, energies at 0 K

MgI2 + BaSe -> MgSe + BaI2
Formation energies (eV): MgI2 -3.808; BaSe -4.789; MgSe -3.044; BaI2 -6.325.
ΔE = 1×(-3.044) + 1×(-6.325) − 1×(-3.808) − 1×(-4.789) ≈ -0.77 ± 0.15 eV

3 BeCl2 + 2 LaN -> Be3N2 + 2 LaCl3
Formation energies (eV): BeCl2 -5.191; LaN -2.821; Be3N2 -6.229; LaCl3 -11.148.
ΔE = 1×(-6.229) + 2×(-11.148) − 3×(-5.191) − 2×(-2.821) ≈ -7.31 ± 0.4 eV

3 Na2S + Ca3N2 -> 2 Na3N + 3 CaS
Formation energies (eV): Na2S -3.852; Ca3N2 -4.216; Na3N 0.818; CaS -4.925.
ΔE = 2×(0.818) + 3×(-4.925) − 3×(-3.852) − 1×(-4.216) ≈ 2.63 ± 0.5 eV

2 NaI + CdBr2 -> 2 NaBr + CdI2
Formation energies (eV): NaI -3.005; CdBr2 -3.164; NaBr -3.680; CdI2 -2.130.
ΔE = 2×(-3.680) + 1×(-2.130) − 2×(-3.005) − 1×(-3.164) ≈ -0.32 ± 0.05 eV

2 AlBr3 + Y2S3 -> Al2S3 + 2 YBr3
Formation energies (eV): AlBr3 -5.15; Y2S3 -12.18; Al2S3 -6.61; YBr3 -8.64.
ΔE = 1×(-6.61) + 2×(-8.64) − 2×(-5.15) − 1×(-12.18) = -1.41 ± 0.3 eV

2 Cd3N2 + 3 ZrTe2 -> 6 CdTe + Zr3N4
Formation energies (eV): Cd3N2 2.368; ZrTe2 -3.079; CdTe -1.063; Zr3N4 -11.784.
ΔE = 6×(-1.063) + 1×(-11.784) − 2×(2.368) − 3×(-3.079) ≈ -13.66 ± 0.6 eV

3 MgI2 + Ga2Se3 = 3 MgSe + 2 GaI3   1.34 ± 0.4 eV
Li2Se + Na2O = Li2O + Na2Se   -1.38 ± 0.18 eV
CaI2 + BaTe = CaTe + BaI2   -0.34 ± 0.15 eV
Li2S + 2 CsBr = 2 LiBr + Cs2S   2.04 ± 0.16 eV
3 CdCl2 + 2 LaBr3 = 3 CdBr2 + 2 LaCl3   -1.18 ± 0.12 eV
Li2O + BeCl2 = 2 LiCl + BeO   -3.41 ± 0.1 eV
6 NaBr + Ga2Te3 = 3 Na2Te + 2 GaBr3   6.39 ± 0.5 eV
3 Li2Te + Ga2Se3 = 3 Li2Se + Ga2Te3   -0.60 ± 0.4 eV

Median bond lengths in relaxed crystals

| bond | neighbours | average length, median (Å) | average length, middle 80% (Å) | crystals | example |
| --- | --- | --- | --- | --- | --- |
| Mn–I | 4 | 2.70 | 2.69–2.95 | 4 | K2MnI4 |
| Mn–I | 6 | 2.90 | 2.87–2.91 | 4 | CsMnI3 |